Crystal structures (computed, ±0.07 eV per atom)

U2RuC2
Space group I4/mmm (No. 139), 10 atoms in the conventional cell
Cell: a = 3.422 Å, c = 12.546 Å
U ×4; neighbours 5 C at 2.30–2.44 Å, 4 Ru at 3.03 Å, 13 U at 3.42–4.84 Å
Ru ×2; neighbours 2 C at 2.14 Å, 8 U at 3.03 Å, 4 Ru at 3.42 Å
C ×4; neighbours 1 Ru at 2.14 Å, 5 U at 2.30–2.44 Å
Volume 73.5 Å³ per formula unit, formation energy -2.07 eV per formula unit
Same arrangement of atoms: U2OsC2, U2RhC2

VRu3C
Space group Pm-3m (No. 221), 5 atoms in the conventional cell
Cell: a = 3.974 Å
V ×1; neighbours 12 Ru at 2.81 Å
Ru ×3; neighbours 2 C at 1.99 Å, 8 Ru at 2.81 Å, 4 V at 2.81 Å
C ×1; neighbours 6 Ru at 1.99 Å
Volume 62.8 Å³ per formula unit, formation energy 0.40 eV per formula unit
Same arrangement of atoms: NiFe3N, Yb3AlC, Mn3SnN, Y3InC

W3Ru3C2
Space group Cm (No. 8), 16 atoms in the conventional cell
Cell: a = 4.705 Å, b = 3.022 Å, c = 14.050 Å, β = 90.47 °
Ru ×2; neighbours 3 C at 2.05–2.13 Å, 7 Ru at 2.68–3.02 Å, 4 W at 2.73–3.74 Å
Ru ×2; neighbours 6 C at 2.09–2.18 Å, 10 Ru at 2.68–3.10 Å
Ru ×2; neighbours 3 C at 2.04–2.07 Å, 4 W at 2.72–3.77 Å, 9 Ru at 2.80–3.10 Å
W ×2; neighbours 10 W at 2.69–3.26 Å, 4 Ru at 2.72–3.77 Å
W ×2; neighbours 14 W at 2.69–3.26 Å
W ×2; neighbours 10 W at 2.69–3.26 Å, 4 Ru at 2.73–3.74 Å
C ×2; neighbours 6 Ru at 2.05–2.18 Å
C ×2; neighbours 6 Ru at 2.04–2.17 Å
Volume 99.9 Å³ per formula unit, formation energy 2.56 eV per formula unit